## Crystal structures (calculated, ±0.7 kcal/mol per atom)

### MoO3
Space group P1 (No. 1), 100 atoms in the conventional cell
Cell: a = 10.390 Å, b = 12.628 Å, c = 12.816 Å, α = 100.57 °, β = 94.76 °, γ = 103.79 °
Mo: neighbours 4 to 6 O at 1.65–2.68 Å
O: neighbours 0 to 3 Mo at 1.65–2.68 Å, 0 to 1 O at 1.21 Å
Volume 63.6 Å³ per formula unit, formation energy -165 kcal/mol

### MoO3
Space group P-1 (No. 2), 24 atoms in the conventional cell
Cell: a = 7.345 Å, b = 7.350 Å, c = 7.412 Å, α = 96.38 °, β = 116.40 °, γ = 90.91 °
Mo ×2 at 0.5786 0.2227 0.4207; neighbours 4 O at 1.73–1.82 Å
Mo ×2 at 0.8795 0.7956 0.6727; neighbours 5 O at 1.68–2.31 Å
Mo ×2 at 0.3900 0.3584 0.8204; neighbours 6 O at 1.67–2.33 Å
O ×2 at 0.4875 0.6664 0.3918; neighbours 2 Mo at 1.79–2.13 Å
O ×2 at 0.1475 0.2738 0.6002; neighbours 2 Mo at 1.84–1.95 Å
O ×2 at 0.3235 0.1413 0.2264; neighbours 2 Mo at 1.82–1.98 Å
O ×2 at 0.5190 0.8364 0.0891; neighbours 1 Mo at 1.67 Å
O ×2 at 0.3433 0.4765 0.0192; neighbours 2 Mo at 1.79–2.06 Å
O ×2 at 0.0754 0.4112 0.2443; neighbours 1 Mo at 1.69 Å
O ×2 at 0.2703 0.9579 0.4916; neighbours 2 Mo at 1.74–2.31 Å
O ×2 at 0.0973 0.9258 0.8154; neighbours 1 Mo at 1.68 Å
O ×2 at 0.6925 0.3743 0.3321; neighbours 2 Mo at 1.73–2.33 Å
Volume 59.2 Å³ per formula unit, formation energy -168 kcal/mol

### Mo8O23
Space group P2/c (No. 13), 62 atoms in the conventional cell
Cell: a = 13.361 Å, b = 4.029 Å, c = 16.890 Å, β = 106.25 °
Mo ×4 at 0.0534 0.5913 0.5977; neighbours 6 O at 1.71–2.33 Å
Mo ×4 at 0.1845 0.4112 0.9208; neighbours 6 O at 1.70–2.33 Å
Mo ×4 at 0.3154 0.5858 0.7544; neighbours 6 O at 1.70–2.33 Å
Mo ×4 at 0.4357 0.4142 0.5831; neighbours 6 O at 1.70–2.33 Å
O ×4 at 0.2389 0.4869 0.8365; neighbours 2 Mo at 1.80–1.98 Å
O ×4 at 0.3008 0.5036 0.5041; neighbours 2 Mo at 1.81–1.95 Å
O ×4 at 0.3711 0.5053 0.6695; neighbours 2 Mo at 1.82–1.93 Å
O ×4 at 0.4356 0.5048 0.8355; neighbours 2 Mo at 1.83–1.91 Å
O ×4 at 0.4343 0.9932 0.5838; neighbours 2 Mo at 1.70–2.33 Å
O ×2 at 0.5000 0.5000 0.5000; neighbours 2 Mo at 1.87 Å
O ×4 at 0.1739 0.4900 0.1722; neighbours 2 Mo at 1.77–2.03 Å
O ×4 at 0.0894 0.5006 0.4954; neighbours 3 Mo at 1.95–2.14 Å
O ×4 at 0.0425 0.4906 0.3462; neighbours 2 Mo at 1.82–2.00 Å
O ×4 at 0.3085 0.9923 0.2544; neighbours 2 Mo at 1.70–2.33 Å
O ×4 at 0.1797 0.0113 0.4230; neighbours 2 Mo at 1.70–2.33 Å
O ×4 at 0.0518 0.9855 0.0925; neighbours 2 Mo at 1.71–2.33 Å
Volume 436.4 Å³ per formula unit, formation energy -1400 kcal/mol

### Mo3O8
Space group Cm (No. 8), 44 atoms in the conventional cell
Cell: a = 10.757 Å, b = 5.699 Å, c = 9.090 Å, β = 90.05 °
Mo ×4 at 0.3993 0.2709 0.7219; neighbours 6 O at 1.73–2.38 Å, 1 Mo at 2.61 Å
Mo ×4 at 0.0656 0.7287 0.2785; neighbours 6 O at 1.74–2.37 Å, 1 Mo at 2.61 Å
Mo ×2 at 0.1612 0.0000 0.7901; neighbours 6 O at 1.72–2.22 Å
Mo ×2 at 0.3276 0.5000 0.2046; neighbours 6 O at 1.72–2.22 Å
O ×4 at 0.0853 0.7634 0.8646; neighbours 2 Mo at 1.72–2.38 Å
O ×4 at 0.4227 0.2677 0.3651; neighbours 2 Mo at 1.74–2.22 Å
O ×2 at 0.1489 0.0000 0.3595; neighbours 2 Mo at 1.93 Å
O ×2 at 0.3613 0.5000 0.8707; neighbours 2 Mo at 1.92 Å
O ×4 at 0.2494 0.2618 0.1342; neighbours 2 Mo at 1.72–2.37 Å
O ×4 at 0.2581 0.7641 0.6334; neighbours 2 Mo at 1.73–2.22 Å
O ×2 at 0.4843 0.0000 0.6404; neighbours 2 Mo at 1.94 Å
O ×2 at 0.0277 0.5000 0.1309; neighbours 2 Mo at 1.91 Å
O ×2 at 0.0188 0.0000 0.6347; neighbours 3 Mo at 2.00–2.08 Å
O ×2 at 0.4953 0.5000 0.1398; neighbours 3 Mo at 1.90–2.13 Å
O ×2 at 0.3280 0.0000 0.8596; neighbours 3 Mo at 1.90–2.13 Å
O ×2 at 0.1859 0.5000 0.3639; neighbours 3 Mo at 1.99–2.10 Å
Volume 139.3 Å³ per formula unit, formation energy -437 kcal/mol